Relaxed crystal structures (calculated, ±0.05 eV/atom)

MoCl6
Space group P-31m (No. 162), 7 atoms in the conventional cell
Cell: a = 5.934 Å, c = 5.470 Å
Mo ×1; neighbours 6 Cl at 2.28 Å
Cl ×6; neighbours 1 Mo at 2.28 Å
Volume 166.8 Å³ per formula unit, formation energy -0.773 eV/atom

---

Tb2RuB6
Space group Pbam (No. 55), 36 atoms in the conventional cell
Cell: a = 9.138 Å, b = 11.492 Å, c = 3.654 Å
Tb ×4; neighbours 14 B at 2.72–2.80 Å, 3 Ru at 3.07–3.18 Å, 6 Tb at 3.46–3.79 Å
Tb ×4; neighbours 12 B at 2.60–2.62 Å, 2 Ru at 2.85 Å, 8 Tb at 3.11–4.80 Å
B ×4; neighbours 3 B at 1.77–1.83 Å, 2 Ru at 2.36 Å, 4 Tb at 2.78–2.80 Å
B ×4; neighbours 3 B at 1.77–1.83 Å, 2 Ru at 2.37 Å, 4 Tb at 2.62–2.72 Å
B ×4; neighbours 3 B at 1.72–1.87 Å, 2 Ru at 2.38 Å, 4 Tb at 2.60–2.78 Å
B ×4; neighbours 3 B at 1.72–1.80 Å, 2 Ru at 2.40 Å, 4 Tb at 2.60–2.77 Å
B ×4; neighbours 3 B at 1.79–1.87 Å, 2 Ru at 2.34 Å, 4 Tb at 2.62–2.76 Å
B ×4; neighbours 2 B at 1.80–1.83 Å, 6 Tb at 2.62–2.75 Å
Ru ×4; neighbours 10 B at 2.34–2.40 Å, 5 Tb at 2.85–3.18 Å
Volume 95.9 Å³ per formula unit, formation energy -0.697 eV/atom

---

MnBiO3
Space group P2_1/c (No. 14), 40 atoms in the conventional cell
Cell: a = 10.012 Å, b = 5.399 Å, c = 10.840 Å, β = 118.00 °
Mn ×4; neighbours 6 O at 1.88–2.58 Å
Mn ×2; neighbours 6 O at 1.92–2.21 Å
Mn ×2; neighbours 4 O at 1.87–1.89 Å
Bi ×4; neighbours 6 O at 2.14–2.73 Å
Bi ×4; neighbours 7 O at 2.16–2.89 Å
O ×4; neighbours 2 Mn at 1.88–2.21 Å, 3 Bi at 2.26–2.89 Å
O ×4; neighbours 3 Bi at 2.14–2.49 Å, 1 Mn at 2.58 Å
O ×4; neighbours 2 Mn at 1.92–2.19 Å, 2 Bi at 2.17–2.87 Å
O ×4; neighbours 2 Mn at 1.88–1.95 Å, 1 Bi at 2.35 Å
O ×4; neighbours 2 Mn at 1.89–1.92 Å, 2 Bi at 2.25–2.73 Å
O ×4; neighbours 2 Mn at 1.87–2.02 Å, 2 Bi at 2.16–2.64 Å
Volume 64.7 Å³ per formula unit, formation energy -1.523 eV/atom

Relaxed crystal structures (±1.2 kcal/mol per atom)

PrPd2Cu3
Space group Imm2 (No. 44), 12 atoms in the conventional cell
Cell: a = 4.914 Å, b = 5.425 Å, c = 7.242 Å
Pr ×2 at 0.5000 0.0000 0.4960; neighbours 6 Pd at 2.96–2.98 Å, 10 Cu at 3.06–3.18 Å, 2 Pr at 4.91 Å
Cu ×4 at 0.2500 0.0000 0.8834; neighbours 5 Cu at 2.46–3.19 Å, 4 Pd at 2.56–2.59 Å, 3 Pr at 3.06–3.09 Å
Cu ×2 at 0.0000 0.0000 0.2247; neighbours 6 Cu at 2.76–3.19 Å, 6 Pd at 2.88–3.25 Å, 4 Pr at 3.15–3.18 Å
Pd ×4 at 0.5000 0.7527 0.1313; neighbours 7 Cu at 2.56–3.25 Å, 2 Pd at 2.68–2.74 Å, 3 Pr at 2.96–2.98 Å
Volume 96.5 Å³ per formula unit, formation energy -60 kcal/mol

---

Na10US6O29
Space group Cc (No. 9), 184 atoms in the conventional cell
Cell: a = 9.237 Å, b = 28.511 Å, c = 9.428 Å, β = 94.21 °
Na ×4 at 0.3815 0.1846 0.8089; neighbours 7 O at 2.35–2.57 Å
Na ×4 at 0.0232 0.2550 0.7107; neighbours 7 O at 2.25–2.98 Å
Na ×4 at 0.7984 0.2512 0.9671; neighbours 6 O at 2.24–2.96 Å
Na ×4 at 0.2644 0.3623 0.2101; neighbours 7 O at 2.35–2.73 Å
Na ×4 at 0.3631 0.4358 0.5273; neighbours 6 O at 2.27–2.80 Å
Na ×4 at 0.5011 0.4605 0.9205; neighbours 5 O at 2.26–2.56 Å
Na ×4 at 0.9158 0.4324 0.1063; neighbours 7 O at 2.30–2.61 Å
Na ×4 at 0.5884 0.4363 0.2866; neighbours 6 O at 2.33–2.53 Å
Na ×4 at 0.0691 0.4393 0.6991; neighbours 5 O at 2.25–2.53 Å
Na ×4 at 0.7883 0.3654 0.6966; neighbours 8 O at 2.41–2.67 Å
U ×4 at 0.3879 0.3311 0.8139; neighbours 7 O at 1.79–2.46 Å
S ×4 at 0.6246 0.3411 0.0592; neighbours 4 O at 1.45–1.50 Å
S ×4 at 0.1203 0.3351 0.5290; neighbours 4 O at 1.45–1.53 Å
S ×4 at 0.5382 0.3361 0.4580; neighbours 4 O at 1.45–1.51 Å
S ×4 at 0.2740 0.4659 0.1893; neighbours 4 O at 1.47 Å
S ×4 at 0.7126 0.4657 0.6354; neighbours 4 O at 1.47 Å
S ×4 at 0.0258 0.3440 0.9497; neighbours 4 O at 1.46–1.51 Å
O ×4 at 0.4122 0.2689 0.8352; neighbours 1 U at 1.80 Å, 1 Na at 2.43 Å
O ×4 at 0.3615 0.3929 0.7943; neighbours 1 U at 1.79 Å, 2 Na at 2.56–2.80 Å
O ×4 at 0.1826 0.3300 0.9432; neighbours 1 S at 1.51 Å, 1 U at 2.33 Å, 1 Na at 2.73 Å
O ×4 at 0.5223 0.3344 0.6162; neighbours 1 S at 1.51 Å, 1 U at 2.32 Å, 1 Na at 2.67 Å
O ×4 at 0.2196 0.3067 0.6336; neighbours 1 S at 1.53 Å, 1 U at 2.32 Å, 2 Na at 2.43–2.49 Å
O ×4 at 0.6389 0.3395 0.9020; neighbours 1 S at 1.50 Å, 1 U at 2.42 Å, 2 Na at 2.57–2.96 Å
O ×4 at 0.4642 0.3372 0.0689; neighbours 1 S at 1.50 Å, 2 Na at 2.46–2.98 Å, 1 U at 2.46 Å
O ×4 at 0.6827 0.3844 0.1195; neighbours 1 S at 1.45 Å, 2 Na at 2.37–2.56 Å
O ×4 at 0.6944 0.2997 0.1262; neighbours 1 S at 1.47 Å, 3 Na at 2.30–2.40 Å
O ×4 at 0.9726 0.3236 0.5624; neighbours 1 S at 1.46 Å, 3 Na at 2.43–2.50 Å
O ×4 at 0.1552 0.3844 0.5472; neighbours 1 S at 1.45 Å, 2 Na at 2.30–2.43 Å
O ×4 at 0.1471 0.3176 0.3869; neighbours 1 S at 1.47 Å, 3 Na at 2.42–2.51 Å
O ×4 at 0.6921 0.3422 0.4407; neighbours 1 S at 1.45 Å, 2 Na at 2.35–2.60 Å
O ×4 at 0.4821 0.2922 0.3954; neighbours 1 S at 1.46 Å, 2 Na at 2.24 Å
O ×4 at 0.4530 0.3757 0.3974; neighbours 1 S at 1.47 Å, 3 Na at 2.30–2.42 Å
O ×4 at 0.3726 0.4384 0.1048; neighbours 1 S at 1.48 Å, 3 Na at 2.26–2.61 Å
O ×4 at 0.3577 0.4807 0.3210; neighbours 1 S at 1.48 Å, 3 Na at 2.29–2.52 Å
O ×4 at 0.1515 0.4358 0.2223; neighbours 1 S at 1.47 Å, 2 Na at 2.35–2.37 Å
O ×4 at 0.7191 0.0077 0.1108; neighbours 1 S at 1.47 Å, 2 Na at 2.25–2.27 Å
O ×4 at 0.6526 0.4393 0.7520; neighbours 1 S at 1.47 Å, 2 Na at 2.28–2.52 Å
O ×4 at 0.6017 0.4686 0.5142; neighbours 1 S at 1.48 Å, 3 Na at 2.33–2.40 Å
O ×4 at 0.2525 0.0136 0.6818; neighbours 1 S at 1.47 Å, 2 Na at 2.30–2.35 Å
O ×4 at 0.8416 0.4402 0.5924; neighbours 1 S at 1.48 Å, 2 Na at 2.26–2.41 Å
O ×4 at 0.9364 0.3084 0.8729; neighbours 1 S at 1.46 Å, 3 Na at 2.29–2.63 Å
O ×4 at 0.9980 0.3464 0.1000; neighbours 1 S at 1.46 Å, 3 Na at 2.48–2.64 Å
O ×4 at 0.0006 0.3898 0.8812; neighbours 1 S at 1.47 Å, 3 Na at 2.34–2.62 Å
O ×4 at 0.4049 0.0958 0.8542; neighbours 2 Na at 2.48–2.57 Å
O ×4 at 0.7310 0.2481 0.6264; neighbours 1 Na at 2.76 Å
O ×4 at 0.5048 0.0164 0.4179; neighbours 2 Na at 2.49–2.53 Å
Volume 619.1 Å³ per formula unit, formation energy -1940 kcal/mol

---

LiCoTiO4
Space group P4_322 (No. 95), 28 atoms in the conventional cell
Cell: a = 5.880 Å, c = 8.103 Å
Li ×4 at 0.0000 0.2276 0.0000; neighbours 6 O at 2.01–2.16 Å
Ti ×4 at 0.2226 0.5000 0.2500; neighbours 6 O at 1.86–2.07 Å
Co ×4 at 0.7438 0.2562 0.3750; neighbours 4 O at 1.84–1.89 Å
O ×8 at 0.0123 0.2651 0.2574; neighbours 1 Co at 1.84 Å, 1 Ti at 1.86 Å, 2 Li at 2.01–2.10 Å
O ×8 at 0.2639 0.4834 0.0106; neighbours 1 Co at 1.89 Å, 2 Ti at 1.96–2.07 Å, 1 Li at 2.16 Å
Volume 70.0 Å³ per formula unit, formation energy -371 kcal/mol

---

KCu2H20N3Cl8O4
Space group P-4 (No. 81), 38 atoms in the conventional cell
Cell: a = 7.498 Å, c = 7.896 Å
K ×1 at 0.0000 0.0000 0.5000; neighbours 8 Cl at 3.27–3.32 Å
Cu ×2 at 0.0000 0.5000 0.2527; neighbours 2 O at 1.95 Å, 4 Cl at 2.27–2.92 Å
H ×4 at 0.5763 0.4182 0.0749; neighbours 1 N at 1.03 Å
H ×4 at 0.5771 0.4189 0.4252; neighbours 1 N at 1.03 Å
H ×4 at 0.5750 0.0740 0.0662; neighbours 1 O at 0.97 Å
H ×4 at 0.5746 0.0745 0.4288; neighbours 1 O at 0.97 Å
H ×4 at 0.9197 0.0778 0.0748; neighbours 1 N at 1.03 Å
N ×1 at 0.5000 0.5000 0.0000; neighbours 4 H at 1.03 Å
N ×1 at 0.0000 0.0000 0.0000; neighbours 4 H at 1.03 Å
N ×1 at 0.5000 0.5000 0.5000; neighbours 4 H at 1.03 Å
Cl ×4 at 0.7251 0.2247 0.2495; neighbours 1 Cu at 2.92 Å, 1 K at 3.32 Å
Cl ×4 at 0.7176 0.2096 0.7458; neighbours 1 Cu at 2.27 Å, 1 K at 3.27 Å
O ×2 at 0.5000 0.0000 0.5008; neighbours 2 H at 0.97 Å, 1 Cu at 1.95 Å
O ×2 at 0.0000 0.5000 0.0058; neighbours 2 H at 0.97 Å, 1 Cu at 1.95 Å
Volume 443.9 Å³ per formula unit, formation energy -796 kcal/mol

---

Li7CoMn4O12
Space group C2/m (No. 12), 48 atoms in the conventional cell
Cell: a = 9.533 Å, b = 8.416 Å, c = 5.071 Å, β = 97.96 °
Li ×8 at 0.2532 0.1640 0.7593; neighbours 6 O at 2.02–2.33 Å
Li ×4 at 0.2390 0.0000 0.2463; neighbours 6 O at 2.01–2.32 Å
Li ×2 at 0.5000 0.5000 0.5000; neighbours 6 O at 2.01–2.14 Å
Mn ×4 at 0.5000 0.6669 0.0000; neighbours 6 O at 1.90–1.93 Å, 1 Mn at 2.81 Å
Mn ×4 at 0.5000 0.8291 0.5000; neighbours 6 O at 1.90–2.14 Å
Co ×2 at 0.5000 0.0000 0.0000; neighbours 6 O at 1.92–1.95 Å
O ×4 at 0.6145 0.5000 0.8934; neighbours 2 Mn at 1.90 Å, 4 Li at 2.01–2.14 Å
O ×8 at 0.6164 0.1674 0.8913; neighbours 2 Mn at 1.91–2.14 Å, 1 Co at 1.92 Å, 3 Li at 2.02–2.15 Å
O ×8 at 0.1100 0.1738 0.3488; neighbours 2 Mn at 1.90–1.93 Å, 4 Li at 2.01–2.33 Å
O ×4 at 0.6066 0.0000 0.3574; neighbours 1 Co at 1.95 Å, 2 Mn at 1.96 Å, 3 Li at 2.06–2.32 Å
Volume 201.4 Å³ per formula unit, formation energy -1166 kcal/mol

---

LaYCd2
Space group Fm-3m (No. 225), 16 atoms in the conventional cell
Cell: a = 7.626 Å
La ×4 at 0.0000 0.0000 0.5000; neighbours 8 Cd at 3.30 Å, 6 Y at 3.81 Å
Y ×4 at 0.0000 0.5000 0.5000; neighbours 8 Cd at 3.30 Å, 6 La at 3.81 Å
Cd ×8 at 0.7500 0.7500 0.7500; neighbours 4 La at 3.30 Å, 4 Y at 3.30 Å
Volume 110.9 Å³ per formula unit, formation energy -31 kcal/mol

---

Na7La3NbSi3P3O24
Space group P1 (No. 1), 123 atoms in the conventional cell
Cell: a = 9.208 Å, b = 9.241 Å, c = 22.132 Å, α = 89.60 °, β = 89.93 °, γ = 60.15 °
Na: neighbours 5 to 8 O at 2.18–3.01 Å
La: neighbours 7 to 9 O at 2.28–3.36 Å
Nb: neighbours 6 O at 1.86–2.18 Å
Si: neighbours 4 O at 1.59–1.72 Å
P: neighbours 4 O at 1.50–1.59 Å
O: neighbours 0 to 1 P at 1.50–1.59 Å, 0 to 2 La at 2.28–3.36 Å, 0 to 4 Na at 2.18–3.01 Å, 0 to 1 Si at 1.59–1.72 Å, 0 to 1 Nb at 1.86–2.18 Å
Volume 544.5 Å³ per formula unit, formation energy -2775 kcal/mol

---

BaMgTl2
Space group R-3m (No. 166), 12 atoms in the conventional cell
Cell: a = 4.889 Å, c = 18.173 Å
Ba ×3 at 0.6667 0.3333 0.8333; neighbours 8 Tl at 3.53–3.94 Å, 6 Mg at 4.14 Å, 6 Ba at 4.89 Å
Mg ×3 at 0.3333 0.6667 0.6667; neighbours 6 Tl at 2.96 Å, 6 Ba at 4.14 Å
Tl ×6 at 0.0000 0.0000 0.7166; neighbours 3 Mg at 2.96 Å, 3 Tl at 3.36 Å, 4 Ba at 3.53–3.94 Å
Volume 125.4 Å³ per formula unit, formation energy -38 kcal/mol